Solid-state reactions, energies at 0 K (calculated)

Ga2S3 + 5 BaS ⟶ Ba5Ga2S8   -119 ± 30 kJ/mol
ZrF4 + 2 PbF2 ⟶ Pb2ZrF8   -34 ± 8 kJ/mol